## Crystal structure (computed, machine-learned potential, ±3 kJ/mol per atom)

### Li2MnP2O7
Space group Imma (No. 74), 48 atoms in the conventional cell
Cell: a = 7.694 Å, b = 12.468 Å, c = 5.854 Å
Li ×8 at 0.3200 0.5000 0.5000; neighbours 4 O at 1.92–2.04 Å
Mn ×4 at 0.2500 0.7500 0.7500; neighbours 4 O at 2.06 Å
P ×8 at 0.5000 0.6348 0.1162; neighbours 4 O at 1.49–1.61 Å
O ×16 at 0.3363 0.6315 0.9687; neighbours 1 P at 1.53 Å, 1 Li at 2.04 Å, 1 Mn at 2.06 Å
O ×8 at 0.5000 0.5533 0.3022; neighbours 1 P at 1.49 Å, 2 Li at 1.92 Å
O ×4 at 0.5000 0.7500 0.2423; neighbours 2 P at 1.61 Å
Volume 140.4 Å³ per formula unit, formation energy -2930 kJ/mol

## Crystal structures

### LiMnP2O7
Space group P1 (No. 1), 88 atoms in the conventional cell
Cell: a = 9.502 Å, b = 9.647 Å, c = 10.825 Å, α = 98.94 °, β = 90.54 °, γ = 90.18 °
Li: neighbours 4 to 5 O at 1.78–2.36 Å
Mn: neighbours 6 O at 1.86–2.66 Å
P: neighbours 4 O at 1.46–1.60 Å
O: neighbours 1 to 2 P at 1.46–1.60 Å, 0 to 2 Li at 1.78–2.36 Å, 0 to 2 Mn at 1.86–2.66 Å
Volume 122.5 Å³ per formula unit, formation energy -2558 kJ/mol

### LiMnP2O7
Space group C2 (No. 5), 22 atoms in the conventional cell
Cell: a = 6.654 Å, b = 7.972 Å, c = 4.517 Å, β = 107.10 °
Li ×2 at 0.5000 0.2499 0.0000; neighbours 4 O at 1.97–2.05 Å
Mn ×2 at 0.5000 0.6269 0.0000; neighbours 6 O at 1.88–2.20 Å
P ×4 at 0.2999 0.9631 0.5912; neighbours 4 O at 1.50–1.59 Å
O ×2 at 0.5000 0.0271 0.5000; neighbours 2 P at 1.59 Å
O ×4 at 0.7332 0.0945 0.1895; neighbours 1 P at 1.50 Å, 1 Li at 1.97 Å, 1 Mn at 2.20 Å
O ×4 at 0.1245 0.9482 0.2838; neighbours 1 P at 1.53 Å, 1 Mn at 1.93 Å, 1 Li at 2.05 Å
O ×4 at 0.3390 0.7895 0.7308; neighbours 1 P at 1.51 Å, 1 Mn at 1.88 Å
Volume 114.5 Å³ per formula unit, formation energy -2628 kJ/mol

### LiMn3P3O13
Space group P2_1/m (No. 11), 40 atoms in the conventional cell
Cell: a = 7.279 Å, b = 6.109 Å, c = 10.341 Å, β = 100.13 °
Li ×2 at 0.1370 0.2500 0.1385; neighbours 5 O at 1.93–2.29 Å
Mn ×2 at 0.8687 0.7500 0.1953; neighbours 6 O at 1.82–1.99 Å
Mn ×2 at 0.2565 0.7500 0.4485; neighbours 5 O at 1.86–1.99 Å
Mn ×2 at 0.5000 0.0000 0.0000; neighbours 6 O at 1.94–2.09 Å
P ×2 at 0.7143 0.7500 0.4728; neighbours 4 O at 1.50–1.55 Å
P ×2 at 0.2234 0.7500 0.7691; neighbours 4 O at 1.49–1.54 Å
P ×2 at 0.8073 0.2500 0.8810; neighbours 4 O at 1.52–1.55 Å
O ×2 at 0.8568 0.2500 0.7415; neighbours 1 P at 1.55 Å, 2 Mn at 1.99 Å
O ×4 at 0.2305 0.0529 0.4366; neighbours 1 P at 1.53 Å, 1 Mn at 1.86 Å
O ×2 at 0.2606 0.7500 0.6316; neighbours 1 P at 1.49 Å, 1 Mn at 1.89 Å
O ×4 at 0.7048 0.0413 0.9051; neighbours 1 P at 1.52 Å, 1 Mn at 1.94 Å, 1 Li at 2.21 Å
O ×2 at 0.1576 0.2500 0.6325; neighbours 1 P at 1.55 Å, 1 Mn at 1.82 Å
O ×2 at 0.3692 0.2500 0.9042; neighbours 3 Mn at 1.85–1.97 Å
O ×2 at 0.5133 0.7500 0.4064; neighbours 1 P at 1.50 Å, 1 Mn at 1.99 Å
O ×4 at 0.1055 0.5562 0.8034; neighbours 1 P at 1.54 Å, 1 Mn at 1.88 Å, 1 Li at 2.29 Å
O ×2 at 0.0102 0.2500 0.9576; neighbours 1 P at 1.55 Å, 1 Li at 1.93 Å, 1 Mn at 1.94 Å
O ×2 at 0.5910 0.2500 0.1338; neighbours 1 P at 1.54 Å, 2 Mn at 2.09 Å
Volume 226.3 Å³ per formula unit, formation energy -4446 kJ/mol